Relaxed crystal structures (computed, machine-learned potential, ±0.05 eV per atom)

K3Pm
Space group I4/mmm (No. 139), 8 atoms in the conventional cell
Cell: a = 6.267 Å, c = 13.249 Å
K ×4 at 0.0000 0.5000 0.2500; neighbours 8 K at 4.43–4.56 Å, 4 Pm at 4.56 Å
K ×2 at 0.5000 0.5000 0.0000; neighbours 4 Pm at 4.43 Å, 8 K at 4.56 Å
Pm ×2 at 0.0000 0.0000 0.0000; neighbours 12 K at 4.43–4.56 Å
Volume 260.2 Å³ per formula unit, formation energy 1.76 eV per formula unit
Same arrangement of atoms: TmPu3, Li3Mg, PmNd3, Mg3Cd

K3Pr
Space group P2_1/m (No. 11), 8 atoms in the conventional cell
Cell: a = 10.226 Å, b = 3.935 Å, c = 11.047 Å, β = 95.31 °
K ×2 at 0.0766 0.7500 0.6552; neighbours 9 K at 3.94–5.04 Å, 3 Pr at 4.41–4.57 Å
K ×2 at 0.1799 0.7500 0.1097; neighbours 10 K at 3.94–5.04 Å, 2 Pr at 4.46 Å
K ×2 at 0.5793 0.7500 0.1843; neighbours 9 K at 3.94–4.69 Å, 3 Pr at 4.08–4.24 Å
Pr ×2 at 0.3676 0.2500 0.4447; neighbours 4 Pr at 3.48–3.94 Å, 8 K at 4.08–4.57 Å
Volume 221.3 Å³ per formula unit, formation energy 1.23 eV per formula unit

KPrS2
Space group R-3m (No. 166), 12 atoms in the conventional cell
Cell: a = 4.170 Å, c = 21.748 Å
K ×3 at 0.3333 0.6667 0.1667; neighbours 6 S at 3.20 Å
Pr ×3 at 0.6667 0.3333 0.3333; neighbours 6 S at 2.85 Å
S ×6 at 0.6667 0.3333 0.0699; neighbours 3 Pr at 2.85 Å, 3 K at 3.20 Å
Volume 109.2 Å³ per formula unit, formation energy -8.55 eV per formula unit
Same arrangement of atoms: KYbSe2

KPrTe2
Space group R-3m (No. 166), 12 atoms in the conventional cell
Cell: a = 4.565 Å, c = 24.238 Å
K ×3 at 0.0000 0.0000 0.5000; neighbours 6 Te at 3.49 Å, 6 K at 4.57 Å, 6 Pr at 4.82 Å
Pr ×3 at 0.6667 0.3333 0.3333; neighbours 6 Te at 3.17 Å, 6 Pr at 4.57 Å, 6 K at 4.82 Å
Te ×6 at 0.3333 0.6667 0.4058; neighbours 3 Pr at 3.17 Å, 3 K at 3.49 Å
Volume 145.8 Å³ per formula unit, formation energy -6.55 eV per formula unit

KPrTe4
Space group P4/nbm (No. 125), 12 atoms in the conventional cell, origin choice 2
Cell: a = 6.885 Å, c = 8.644 Å
K ×2 at 0.2500 0.2500 0.0000; neighbours 8 Te at 3.60 Å, 2 Pr at 4.32 Å, 4 K at 4.87 Å
Pr ×2 at 0.2500 0.2500 0.5000; neighbours 8 Te at 3.25 Å, 2 K at 4.32 Å, 4 Pr at 4.87 Å
Te ×8 at 0.1075 0.6075 0.2823; neighbours 1 Te at 2.77 Å, 2 Pr at 3.25 Å, 2 K at 3.60 Å
Volume 204.9 Å³ per formula unit, formation energy -6.76 eV per formula unit
Same arrangement of atoms: KNdTe4, RbGdTe4, RbPrTe4, KGdTe4

KPt3
Space group Pmma (No. 51), 8 atoms in the conventional cell
Cell: a = 4.420 Å, b = 7.622 Å, c = 4.710 Å
K ×2 at 0.7500 0.5000 0.7166; neighbours 8 K at 3.01–4.71 Å, 10 Pt at 3.21–3.82 Å
Pt ×4 at 0.2500 0.1798 0.8399; neighbours 7 Pt at 2.68–2.74 Å, 4 K at 3.21–3.58 Å
Pt ×2 at 0.2500 0.0000 0.3418; neighbours 10 Pt at 2.67–2.74 Å, 2 K at 3.82 Å
Volume 79.3 Å³ per formula unit, formation energy 1.02 eV per formula unit

RbK2Pt
Space group P4/mbm (No. 127), 8 atoms in the conventional cell
Cell: a = 7.521 Å, c = 5.391 Å
K ×4 at 0.6732 0.1732 0.5000; neighbours 2 Pt at 3.26 Å, 5 K at 3.68–3.93 Å, 4 Rb at 3.87 Å
Rb ×2 at 0.0000 0.0000 0.0000; neighbours 4 Pt at 3.76 Å, 8 K at 3.87 Å, 6 Rb at 5.32–5.39 Å
Pt ×2 at 0.0000 0.5000 0.0000; neighbours 4 K at 3.26 Å, 4 Rb at 3.76 Å
Volume 152.5 Å³ per formula unit, formation energy 1.10 eV per formula unit
Same arrangement of atoms: CsK2Pt

K2PtS15
Space group Cc (No. 9), 72 atoms in the conventional cell
Cell: a = 14.921 Å, b = 9.715 Å, c = 12.205 Å, β = 93.00 °
K ×4 at 0.7801 0.5805 0.1466; neighbours 11 S at 3.21–3.88 Å
K ×4 at 0.8864 0.8396 0.3907; neighbours 11 S at 3.11–3.97 Å
Pt ×4 at 0.0100 0.2132 0.2463; neighbours 6 S at 2.38 Å
S ×4 at 0.0189 0.5868 0.2809; neighbours 2 S at 2.04–2.08 Å, 2 K at 3.47–3.84 Å
S ×4 at 0.0290 0.6231 0.1138; neighbours 2 S at 2.06–2.08 Å, 1 K at 3.78 Å
S ×4 at 0.2558 0.6149 0.3781; neighbours 2 S at 2.07 Å, 1 K at 3.31 Å
S ×4 at 0.8590 0.2131 0.4666; neighbours 2 S at 2.04–2.07 Å, 2 K at 3.24–3.77 Å
S ×4 at 0.9764 0.1265 0.4235; neighbours 1 S at 2.04 Å, 1 Pt at 2.40 Å, 1 K at 3.11 Å
S ×4 at 0.9352 0.4217 0.2898; neighbours 1 S at 2.04 Å, 1 Pt at 2.39 Å, 1 K at 3.22 Å
S ×4 at 0.1129 0.4640 0.0745; neighbours 2 S at 2.04–2.06 Å
S ×4 at 0.0372 0.2893 0.0652; neighbours 1 S at 2.04 Å, 1 Pt at 2.38 Å, 1 K at 3.27 Å
S ×4 at 0.3781 0.6028 0.1679; neighbours 1 S at 2.04 Å, 1 Pt at 2.40 Å, 2 K at 3.44–3.73 Å
S ×4 at 0.2671 0.6980 0.2228; neighbours 2 S at 2.04–2.08 Å, 1 K at 3.84 Å
S ×4 at 0.1533 0.3012 0.3091; neighbours 1 S at 2.04 Å, 1 Pt at 2.39 Å, 2 K at 3.54–3.59 Å
S ×4 at 0.6159 0.4058 0.3406; neighbours 2 S at 2.04–2.08 Å, 2 K at 3.57–3.88 Å
S ×4 at 0.1896 0.1963 0.4495; neighbours 2 S at 2.04–2.08 Å, 2 K at 3.36–3.81 Å
S ×4 at 0.5778 0.5004 0.1968; neighbours 1 S at 2.04 Å, 1 Pt at 2.39 Å, 1 K at 3.21 Å
S ×4 at 0.7332 0.5051 0.3962; neighbours 2 S at 2.08 Å, 3 K at 3.21–3.97 Å
Volume 441.7 Å³ per formula unit, formation energy -5.79 eV per formula unit

Relaxed crystal structures (±6 kJ/mol per atom)

K2PtS6
Space group P-1 (No. 2), 9 atoms in the conventional cell
Cell: a = 5.724 Å, b = 6.150 Å, c = 6.311 Å, α = 72.53 °, β = 77.24 °, γ = 86.62 °
K ×2 at 0.5539 0.2961 0.3100; neighbours 10 S at 3.20–3.75 Å
Pt ×1 at 0.0000 0.0000 0.0000; neighbours 6 S at 2.37 Å
S ×2 at 0.3985 0.1360 0.9230; neighbours 1 S at 2.09 Å, 1 Pt at 2.37 Å, 4 K at 3.20–3.61 Å
S ×2 at 0.9950 0.8191 0.3909; neighbours 1 S at 2.08 Å, 1 Pt at 2.38 Å, 3 K at 3.28–3.75 Å
S ×2 at 0.0623 0.6090 0.1803; neighbours 1 S at 2.08 Å, 1 Pt at 2.38 Å, 3 K at 3.29–3.42 Å
Volume 206.7 Å³ per formula unit, formation energy -475 kJ/mol

---

K2PtSe2
Space group Immm (No. 71), 10 atoms in the conventional cell
Cell: a = 3.727 Å, b = 7.312 Å, c = 9.611 Å
K ×4 at 0.0000 0.0000 0.8009; neighbours 6 Se at 3.32–3.35 Å
Pt ×2 at 0.0000 0.5000 0.0000; neighbours 4 Se at 2.48 Å
Se ×4 at 0.5000 0.2768 0.0000; neighbours 2 Pt at 2.48 Å, 6 K at 3.32–3.35 Å
Volume 131.0 Å³ per formula unit, formation energy -488 kJ/mol

---

KPt2Se3
Space group R-3m (No. 166), 36 atoms in the conventional cell
Cell: a = 7.322 Å, c = 19.062 Å
K ×6 at 0.3333 0.6667 0.8667; neighbours 9 Se at 3.34–3.88 Å
Pt ×3 at 0.3333 0.6667 0.6667; neighbours 6 Se at 2.50 Å
Pt ×9 at 0.8333 0.1667 0.6667; neighbours 4 Se at 2.44 Å
Se ×18 at 0.8297 0.6594 0.9338; neighbours 3 Pt at 2.44–2.50 Å, 3 K at 3.34–3.88 Å
Volume 147.5 Å³ per formula unit, formation energy -379 kJ/mol
Same arrangement of atoms: RbPt2Se3

---

KPt4Si4
Space group I422 (No. 97), 18 atoms in the conventional cell
Cell: a = 8.348 Å, c = 4.587 Å
K ×2 at 0.5000 0.5000 0.0000; neighbours 8 Pt at 3.29 Å, 8 Si at 3.55 Å, 2 K at 4.59 Å
Si ×8 at 0.8861 0.3861 0.2500; neighbours 5 Pt at 2.40–2.49 Å, 2 K at 3.55 Å
Pt ×8 at 0.1751 0.6751 0.7500; neighbours 5 Si at 2.40–2.49 Å, 2 Pt at 2.90 Å, 2 K at 3.29 Å
Volume 159.9 Å³ per formula unit, formation energy -541 kJ/mol

---

KPu
Space group R-3 (No. 148), 36 atoms in the conventional cell
Cell: a = 13.844 Å, c = 9.513 Å
K ×18 at 0.7825 0.5176 0.6696; neighbours 6 Pu at 3.61–4.27 Å, 5 K at 3.63–3.87 Å
Pu ×18 at 0.5506 0.6011 0.6375; neighbours 5 Pu at 3.57–3.99 Å, 6 K at 3.61–4.27 Å
Volume 87.7 Å³ per formula unit, formation energy 145 kJ/mol
Same arrangement of atoms: NaPu

---

Rb3K
Space group I4/mmm (No. 139), 8 atoms in the conventional cell
Cell: a = 7.655 Å, c = 10.957 Å
K ×2 at 0.5000 0.5000 0.5000; neighbours 8 Rb at 4.71 Å
Rb ×4 at 0.0000 0.5000 0.2500; neighbours 10 Rb at 4.71–5.48 Å, 4 K at 4.71 Å
Rb ×2 at 0.5000 0.5000 0.0000; neighbours 8 Rb at 4.71 Å
Volume 321.0 Å³ per formula unit, formation energy 2 kJ/mol
Same arrangement of atoms: Na3Be